## Relaxed crystal structures (calculated, ±3 kJ/mol per atom)

Li5FeS4
Space group Pmmn (No. 59), 20 atoms in the conventional cell
Cell: a = 7.749 Å, b = 7.883 Å, c = 5.791 Å
Li ×8; neighbours 4 S at 2.41–2.54 Å
Li ×2; neighbours 4 S at 2.40 Å
Fe ×2; neighbours 4 S at 2.27 Å
S ×4; neighbours 1 Fe at 2.27 Å, 5 Li at 2.41–2.45 Å
S ×4; neighbours 1 Fe at 2.28 Å, 5 Li at 2.40–2.54 Å
Volume 176.9 Å³ per formula unit, formation energy -1221 kJ/mol

Li2FeSnS4
Space group Pc (No. 7), 16 atoms in the conventional cell
Cell: a = 6.356 Å, b = 6.757 Å, c = 10.103 Å, β = 128.75 °
Li ×2; neighbours 4 S at 2.41–2.43 Å
Li ×2; neighbours 4 S at 2.40–2.43 Å
Fe ×2; neighbours 4 S at 2.34–2.37 Å
Sn ×2; neighbours 4 S at 2.39 Å
S ×2; neighbours 1 Fe at 2.34 Å, 1 Sn at 2.39 Å, 2 Li at 2.40 Å
S ×2; neighbours 1 Fe at 2.36 Å, 1 Sn at 2.39 Å, 2 Li at 2.42 Å
S ×2; neighbours 1 Fe at 2.35 Å, 1 Sn at 2.39 Å, 2 Li at 2.42 Å
S ×2; neighbours 1 Fe at 2.37 Å, 1 Sn at 2.39 Å, 2 Li at 2.41 Å
Volume 169.2 Å³ per formula unit, formation energy -734 kJ/mol

Li2FeVS4
Space group P-3m1 (No. 164), 8 atoms in the conventional cell
Cell: a = 3.407 Å, c = 11.815 Å
Li ×2; neighbours 6 S at 2.54–2.57 Å
V ×1; neighbours 6 S at 2.42 Å
Fe ×1; neighbours 6 S at 2.32 Å
S ×2; neighbours 3 Fe at 2.32 Å, 3 Li at 2.57 Å
S ×2; neighbours 3 V at 2.42 Å, 3 Li at 2.54 Å
Volume 118.8 Å³ per formula unit, formation energy -816 kJ/mol